Mixtures of solids and their lowest-energy products at 0 K (calculated, from a machine-learned potential)

3 ThS2 + 2 U ⟶ Th2S3 + ThS + 2 US   -37 ± 20 kcal/mol
ZnS + PtS2: no products of lower energy found
K2Se + Gd2Se3: no products of lower energy found


3 WBr4 + 4 Pm = 3 W + 4 PmBr3
Formation energies (eV): WBr4 −2.5887; Pm 0.0000; W 0.0000; PmBr3 −8.2533.
ΔE = 3×(0.0000) + 4×(−8.2533) − 3×(−2.5887) − 4×(0.0000) ≈ −25.25 ± 0.4 eV

NiI2 + 2 K = Ni + 2 KI
Formation energies (eV): NiI2 −1.02; K 0.00; Ni 0.00; KI −3.41.
ΔE = 1×(0.00) + 2×(−3.41) − 1×(−1.02) − 2×(0.00) = −5.80 ± 0.1 eV

PuTe2 + Zr = PuTe + ZrTe
Formation energies (eV): PuTe2 −3.85; Zr 0.00; PuTe −2.89; ZrTe −2.20.
ΔE = 1×(−2.89) + 1×(−2.20) − 1×(−3.85) − 1×(0.00) = −1.24 ± 0.15 eV

TmCl3 + W: no products of lower energy found


GeTe + PtTe -> Te + PtGeTe
Formation energies (kcal/mol): GeTe -3; PtTe -14; Te 0; PtGeTe -33.
ΔE = 1×(0) + 1×(-33) − 1×(-3) − 1×(-14) = -16 ± 4 kcal/mol

Eu2O3 + V: no products of lower energy found

XeF6 + PrF3: no products of lower energy found

SrS + Ru: no products of lower energy found


LuCl3 + In: no products of lower energy found
AcN + U → Ac + UN   -0.75 ± 0.3 eV
24 ScI3 + 11 Mn → 11 MnI2 + 2 Sc12I25   -0.22 ± 0.8 eV
RbBr + Ti: no products of lower energy found


HoN + EuN: no products of lower energy found
3 ZrBr4 + 4 Gd -> 3 Zr + 4 GdBr3   −1152 ± 40 kJ/mol
PdTe2 + CrTe3: no products of lower energy found
DyCl3 + AcCl3: no products of lower energy found
37 MnO2 + 37 Pr2O3 -> 7 Pr7O12 + Pr12Mn11O36 + 13 PrMn2O5   −2963 ± 60 kJ/mol
GeBr4 + WBr6: no products of lower energy found
LuN + GdN: no products of lower energy found
TiCl4 + ReCl4: no products of lower energy found
PtS + ThS2: no products of lower energy found
PbCl4 + 2 Hg -> Hg2Cl2 + PbCl2   −276 ± 13 kJ/mol


CrBr3 + BaBr2: no products of lower energy found

3 OsS2 + 4 Pm ⟶ 3 Os + 2 Pm2S3
Formation energies (eV): OsS2 -1.44; Pm 0.00; Os 0.00; Pm2S3 -11.80.
ΔE = 3×(0.00) + 2×(-11.80) − 3×(-1.44) − 4×(0.00) = -19.28 ± 0.4 eV

2 UCl6 + 3 Ni ⟶ 3 NiCl2 + 2 UCl3
Formation energies (eV): UCl6 -11.323; Ni 0.000; NiCl2 -3.238; UCl3 -9.163.
ΔE = 3×(-3.238) + 2×(-9.163) − 2×(-11.323) − 3×(0.000) ≈ -5.39 ± 0.3 eV

K2Te + U: no products of lower energy found

EuBr2 + HfBr4: no products of lower energy found

2 PmBr3 + 3 Ba ⟶ 2 Pm + 3 BaBr2
Formation energies (eV): PmBr3 -8.2533; Ba 0.0000; Pm 0.0000; BaBr2 -7.7469.
ΔE = 2×(0.0000) + 3×(-7.7469) − 2×(-8.2533) − 3×(0.0000) ≈ -6.73 ± 0.2 eV